Crystal structures (computed, ±0.03 eV/atom)

CdSe2O9
Space group P2_1/c (No. 14), 48 atoms in the conventional cell
Cell: a = 8.678 Å, b = 5.412 Å, c = 15.585 Å, β = 105.23 °
Cd ×4 at 0.7734 0.1867 0.5507
Se ×4 at 0.5900 0.6646 0.4077
Se ×4 at 0.9815 0.2896 0.3734
O ×4 at 0.7362 0.8229 0.4682
O ×4 at 0.5802 0.3822 0.4394
O ×4 at 0.4220 0.8103 0.3802
O ×4 at 0.6190 0.6461 0.2963
O ×4 at 0.0284 0.0144 0.3493
O ×4 at 0.1110 0.4938 0.3639
O ×4 at 0.9200 0.3060 0.4613
O ×4 at 0.8073 0.3518 0.2847
O ×4 at 0.7793 0.6174 0.2953
Volume 176.6 Å³ per formula unit, formation energy -0.584 eV/atom

Cd3SiO5
Space group P4/nmm (No. 129), 18 atoms in the conventional cell, origin choice 2
Cell: a = 6.781 Å, c = 4.965 Å
Cd ×2 at 0.2500 0.2500 0.9629
Cd ×4 at 0.5000 0.0000 0.5000
Si ×2 at 0.2500 0.7500 0.0000
O ×2 at 0.2500 0.2500 0.3922
O ×8 at 0.5602 0.2500 0.7995
Volume 114.1 Å³ per formula unit, formation energy -1.992 eV/atom

Cd4Si4O9
Space group P2_1/c (No. 14), 34 atoms in the conventional cell
Cell: a = 5.770 Å, b = 7.989 Å, c = 11.025 Å, β = 96.72 °
Cd ×4 at 0.2908 0.8178 0.8474
Cd ×4 at 0.1875 0.3914 0.9224
Si ×4 at 0.1955 0.0596 0.1102
Si ×4 at 0.3847 0.7080 0.1225
O ×2 at 0.0000 0.0000 0.0000
O ×4 at 0.3244 0.2300 0.0800
O ×4 at 0.4026 0.9157 0.1150
O ×4 at 0.0565 0.0619 0.2287
O ×4 at 0.8123 0.3484 0.9912
Volume 252.4 Å³ per formula unit, formation energy -1.835 eV/atom

CdSiO3
Space group Pbcn (No. 60), 40 atoms in the conventional cell
Cell: a = 9.619 Å, b = 9.495 Å, c = 5.409 Å
Cd ×4 at 0.5000 0.9009 0.2500
Cd ×4 at 0.5000 0.2785 0.2500
Si ×8 at 0.2931 0.5849 0.0983
O ×8 at 0.3741 0.0906 0.0984
O ×8 at 0.3694 0.2662 0.5723
O ×8 at 0.3476 0.4980 0.8483
Volume 61.8 Å³ per formula unit, formation energy -2.466 eV/atom

Cd2SiO4
Space group Fd-3m (No. 227), 56 atoms in the conventional cell, origin choice 2
Cell: a = 8.636 Å
Cd ×16 at 0.7500 0.7500 0.5000
Si ×8 at 0.3750 0.3750 0.8750
O ×32 at 0.4858 0.9858 0.2642
Volume 80.5 Å³ per formula unit, formation energy -2.054 eV/atom
Same arrangement of atoms: MgEu2Se4, V2SiO4, Na2MoO4, Ag2MoO4

Cd2SiO4
Space group Fddd (No. 70), 56 atoms in the conventional cell, origin choice 2
Cell: a = 5.984 Å, b = 9.754 Å, c = 11.773 Å
Cd ×16 at 0.6250 0.4400 0.6250
Si ×8 at 0.6250 0.1250 0.6250
O ×32 at 0.7809 0.2299 0.6988
Volume 85.9 Å³ per formula unit, formation energy -2.179 eV/atom